Crystal structures (calculated, ±0.05 eV per atom)

Li7Cr3FeP6O24
Space group R3 (No. 146), 123 atoms in the conventional cell
Cell: a = 8.291 Å, c = 22.269 Å
Li ×9; neighbours 4 O at 1.91–2.08 Å
Li ×9; neighbours 3 O at 1.91–1.96 Å
Li ×3; neighbours 3 O at 1.97 Å
Cr ×3; neighbours 6 O at 1.98–2.02 Å
Cr ×3; neighbours 6 O at 1.98 Å
Cr ×3; neighbours 6 O at 1.95–1.98 Å
Fe ×3; neighbours 6 O at 2.01–2.20 Å
P ×9; neighbours 4 O at 1.51–1.55 Å
P ×9; neighbours 4 O at 1.52–1.54 Å
O ×9; neighbours 1 P at 1.55 Å, 1 Li at 1.94 Å, 1 Cr at 1.98 Å
O ×9; neighbours 1 P at 1.54 Å, 1 Li at 1.93 Å, 1 Cr at 2.02 Å
O ×9; neighbours 1 P at 1.53 Å, 1 Li at 1.91 Å, 1 Cr at 1.98 Å
O ×9; neighbours 1 P at 1.51 Å, 1 Li at 1.91 Å, 1 Fe at 2.01 Å
O ×9; neighbours 1 P at 1.52 Å, 1 Cr at 1.98 Å
O ×9; neighbours 1 P at 1.53 Å, 2 Li at 1.96 Å, 1 Fe at 2.20 Å
O ×9; neighbours 1 P at 1.54 Å, 1 Li at 1.91 Å, 1 Cr at 1.99 Å
O ×9; neighbours 1 P at 1.54 Å, 1 Cr at 1.95 Å, 1 Li at 2.08 Å
Volume 441.9 Å³ per formula unit, formation energy -104.07 eV per formula unit

MoWTe2Se2
Space group P-3m1 (No. 164), 12 atoms in the conventional cell
Cell: a = 3.394 Å, c = 35.451 Å
Te ×2; neighbours 3 W at 2.70 Å
Te ×2; neighbours 3 W at 2.70 Å
Mo ×2; neighbours 6 Se at 2.55 Å
W ×2; neighbours 6 Te at 2.70 Å, 6 W at 3.39 Å
Se ×2; neighbours 3 Mo at 2.55 Å
Se ×2; neighbours 3 Mo at 2.55 Å
Volume 176.8 Å³ per formula unit, formation energy -2.37 eV per formula unit
Same arrangement of atoms: MoWTe2S2

HgH12C4Te3N
Space group P2_1/c (No. 14), 168 atoms in the conventional cell
Cell: a = 10.137 Å, b = 21.716 Å, c = 12.016 Å, β = 121.23 °
Hg ×4; neighbours 4 Te at 2.72–2.96 Å
Hg ×4; neighbours 4 Te at 2.72–2.95 Å
Te ×4; neighbours 2 Hg at 2.72 Å
Te ×4; neighbours 1 Te at 2.75 Å, 2 Hg at 2.94–2.96 Å
Te ×4; neighbours 1 Te at 2.75 Å, 2 Hg at 2.93–2.95 Å
Te ×4; neighbours 1 Te at 2.74 Å, 1 Hg at 2.78 Å
Te ×4; neighbours 2 Te at 2.74 Å
Te ×4; neighbours 1 Te at 2.74 Å, 1 Hg at 2.80 Å
H ×4; neighbours 1 C at 1.09 Å
H ×4; neighbours 1 C at 1.09 Å
H ×4; neighbours 1 C at 1.09 Å
H ×4; neighbours 1 C at 1.09 Å
H ×4; neighbours 1 C at 1.09 Å
H ×4; neighbours 1 C at 1.09 Å
H ×4; neighbours 1 C at 1.09 Å
H ×4; neighbours 1 C at 1.09 Å
H ×4; neighbours 1 C at 1.09 Å
H ×4; neighbours 1 C at 1.09 Å
H ×4; neighbours 1 C at 1.09 Å
H ×4; neighbours 1 C at 1.09 Å
H ×4; neighbours 1 C at 1.09 Å
H ×4; neighbours 1 C at 1.09 Å
H ×4; neighbours 1 C at 1.09 Å
H ×4; neighbours 1 C at 1.09 Å
H ×4; neighbours 1 C at 1.09 Å
H ×4; neighbours 1 C at 1.09 Å
H ×4; neighbours 1 C at 1.09 Å
H ×4; neighbours 1 C at 1.09 Å
H ×4; neighbours 1 C at 1.09 Å
H ×4; neighbours 1 C at 1.09 Å
H ×4; neighbours 1 C at 1.09 Å
H ×4; neighbours 1 C at 1.09 Å
C ×4; neighbours 3 H at 1.09 Å, 1 N at 1.49 Å
C ×4; neighbours 3 H at 1.09 Å, 1 N at 1.49 Å
C ×4; neighbours 3 H at 1.09 Å, 1 N at 1.49 Å
C ×4; neighbours 3 H at 1.09 Å, 1 N at 1.49 Å
C ×4; neighbours 3 H at 1.09 Å, 1 N at 1.49 Å
C ×4; neighbours 3 H at 1.09 Å, 1 N at 1.49 Å
C ×4; neighbours 3 H at 1.09 Å, 1 N at 1.49 Å
C ×4; neighbours 3 H at 1.09 Å, 1 N at 1.49 Å
N ×4; neighbours 4 C at 1.49 Å
N ×4; neighbours 4 C at 1.49 Å
Volume 282.7 Å³ per formula unit, formation energy -2.77 eV per formula unit